# Relaxed crystal structures (calculated, machine-learned potential, ±0.03 eV/atom)

### LiTbSe2
Space group I4_1/amd (No. 141), 16 atoms in the conventional cell, origin choice 2
Cell: a = 5.665 Å, c = 11.463 Å
Li ×4 at 0.5000 0.7500 0.3750
Tb ×4 at 0.5000 0.7500 0.8750
Se ×8 at 0.0000 0.2500 0.1271
Volume 92.0 Å³ per formula unit, formation energy -1.922 eV/atom
Same arrangement of atoms: LiNiO2, LiHoSe2, AgErSe2, MgZrN2

### LiTbSe2
Space group R-3m (No. 166), 12 atoms in the conventional cell
Cell: a = 4.047 Å, c = 19.257 Å
Li ×3 at 0.0000 0.0000 0.5000
Tb ×3 at 0.6667 0.3333 0.3333
Se ×6 at 0.3333 0.6667 0.4183
Volume 91.0 Å³ per formula unit, formation energy -1.940 eV/atom
Same arrangement of atoms: BaEuO2, SrEuSe2, LiSnS2, PbSnSe2

### LiTi3Se6
Space group P-3m1 (No. 164), 10 atoms in the conventional cell
Cell: a = 3.549 Å, c = 18.342 Å
Li ×1 at 0.0000 0.0000 0.5000
Ti ×1 at 0.0000 0.0000 0.0000
Ti ×2 at 0.0000 0.0000 0.3212
Se ×2 at 0.3333 0.6667 0.4080
Se ×2 at 0.3333 0.6667 0.7601
Se ×2 at 0.3333 0.6667 0.0830
Volume 200.1 Å³ per formula unit, formation energy -1.304 eV/atom
Same arrangement of atoms: MgTi3S6, LiTi3S6

### LiTiSe2
Space group P-3m1 (No. 164), 4 atoms in the conventional cell
Cell: a = 3.610 Å, c = 6.420 Å
Li ×1 at 0.0000 0.0000 0.0000
Ti ×1 at 0.0000 0.0000 0.5000
Se ×2 at 0.3333 0.6667 0.7404
Volume 72.4 Å³ per formula unit, formation energy -1.404 eV/atom
Same arrangement of atoms: CdInS2, LiCrS2, CdTlTe2, TlCdSe2

### LiYSe2
Space group P4/mmm (No. 123), 4 atoms in the conventional cell
Cell: a = 4.045 Å, c = 5.510 Å
Li ×1 at 0.5000 0.5000 0.0000
Y ×1 at 0.0000 0.0000 0.5000
Se ×1 at 0.5000 0.5000 0.5000
Se ×1 at 0.0000 0.0000 0.0000
Volume 90.1 Å³ per formula unit, formation energy -1.894 eV/atom
Same arrangement of atoms: LiTbSe2, MgTaN2, LiSmSe2, LiNdSe2

### LiYSe2
Space group R-3m (No. 166), 12 atoms in the conventional cell
Cell: a = 4.024 Å, c = 19.259 Å
Li ×3 at 0.3333 0.6667 0.1667
Y ×3 at 0.6667 0.3333 0.3333
Se ×6 at 0.6667 0.3333 0.0848
Volume 90.0 Å³ per formula unit, formation energy -1.984 eV/atom
Same arrangement of atoms: NaBiSe2, CaEuO2, U2AsS, LiYbS2